# Relaxed crystal structures (calculated, ±1.2 kcal/mol per atom)

### MgTl3
Space group I4/mmm (No. 139), 8 atoms in the conventional cell
Cell: a = 4.610 Å, c = 9.629 Å
Mg ×2 at 0.5000 0.5000 0.5000; neighbours 12 Tl at 3.26–3.33 Å
Tl ×2 at 0.0000 0.0000 0.5000; neighbours 4 Mg at 3.26 Å, 8 Tl at 3.33 Å
Tl ×4 at 0.0000 0.5000 0.2500; neighbours 8 Tl at 3.26–3.33 Å, 4 Mg at 3.33 Å
Volume 102.3 Å³ per formula unit, formation energy -1 kcal/mol
Same arrangement of atoms: La3Ce, Tb3Pm, YbHo3, AuIn3

### MgTmTl
Space group P-62m (No. 189), 9 atoms in the conventional cell
Cell: a = 7.453 Å, c = 4.535 Å
Tm ×3 at 0.5737 0.0000 0.5000; neighbours 5 Tl at 3.17 Å, 6 Mg at 3.34–3.57 Å, 6 Tm at 3.85–4.53 Å
Mg ×3 at 0.2445 0.0000 0.0000; neighbours 4 Tl at 2.87–2.91 Å, 2 Mg at 3.16 Å, 6 Tm at 3.34–3.57 Å
Tl ×2 at 0.3333 0.6667 0.0000; neighbours 3 Mg at 2.87 Å, 6 Tm at 3.17 Å
Tl ×1 at 0.0000 0.0000 0.5000; neighbours 6 Mg at 2.91 Å, 3 Tm at 3.18 Å
Volume 72.7 Å³ per formula unit, formation energy -31 kcal/mol
Same arrangement of atoms: MgGdTl, LuAgSn, YAgGe, MgYbSn

### MgY2Tl
Space group Fm-3m (No. 225), 16 atoms in the conventional cell
Cell: a = 7.476 Å
Y ×8 at 0.7500 0.7500 0.2500; neighbours 4 Mg at 3.24 Å, 4 Tl at 3.24 Å, 6 Y at 3.74 Å
Mg ×4 at 0.0000 0.0000 0.5000; neighbours 8 Y at 3.24 Å
Tl ×4 at 0.5000 0.0000 0.5000; neighbours 8 Y at 3.24 Å
Volume 104.5 Å³ per formula unit, formation energy -34 kcal/mol
Same arrangement of atoms: Sr2HgSn, Tm2CdHg, MgEr2In, LiYb2Hg

### MgYb2Tl
Space group Fm-3m (No. 225), 16 atoms in the conventional cell
Cell: a = 7.658 Å
Yb ×8 at 0.2500 0.2500 0.7500; neighbours 4 Tl at 3.32 Å, 4 Mg at 3.32 Å, 6 Yb at 3.83 Å
Mg ×4 at 0.5000 0.5000 0.0000; neighbours 8 Yb at 3.32 Å
Tl ×4 at 0.5000 0.0000 0.0000; neighbours 8 Yb at 3.32 Å
Volume 112.3 Å³ per formula unit, formation energy -30 kcal/mol
Same arrangement of atoms: LiYb2Hg, Sc2PdAl, Ru2AlSi, NaEu2Tl